Crystal structures (calculated, ±0.7 kcal/mol per atom)

NaPrHfNbO6
Space group F-43m (No. 216), 40 atoms in the conventional cell
Cell: a = 8.044 Å
Na ×4 at 0.0000 0.0000 0.0000
Pr ×4 at 0.5000 0.5000 0.5000
Hf ×4 at 0.7500 0.7500 0.7500
Nb ×4 at 0.7500 0.2500 0.7500
O ×24 at 0.5039 0.2500 0.7500
Volume 130.1 Å³ per formula unit, formation energy -716 kcal/mol

---

NaHfNbSi2SO12
Space group Cc (No. 9), 72 atoms in the conventional cell
Cell: a = 15.322 Å, b = 8.799 Å, c = 9.054 Å, β = 124.60 °
Na ×4 at 0.7436 0.7241 0.5013
Hf ×4 at 0.8943 0.7367 0.9278
Nb ×4 at 0.6126 0.7499 0.0700
Si ×4 at 0.5041 0.9568 0.2474
Si ×4 at 0.6427 0.3960 0.2475
S ×4 at 0.8559 0.8889 0.2525
O ×4 at 0.4300 0.0545 0.0698
O ×4 at 0.5294 0.3445 0.0831
O ×4 at 0.3452 0.3515 0.0874
O ×4 at 0.0692 0.4250 0.9201
O ×4 at 0.9561 0.1659 0.9126
O ×4 at 0.1495 0.1402 0.9340
O ×4 at 0.9268 0.6568 0.7604
O ×4 at 0.8438 0.9481 0.7600
O ×4 at 0.7364 0.6881 0.7514
O ×4 at 0.5897 0.8586 0.2350
O ×4 at 0.6501 0.5805 0.2338
O ×4 at 0.7706 0.8116 0.2558
Volume 251.2 Å³ per formula unit, formation energy -1145 kcal/mol

---

Na2Hf4Nb4Si7S5O48
Space group P1 (No. 1), 210 atoms in the conventional cell
Cell: a = 8.791 Å, b = 15.250 Å, c = 22.614 Å, α = 91.20 °, β = 90.01 °, γ = 90.01 °
Na: neighbours 5 to 6 O at 2.29–3.05 Å
Hf: neighbours 6 O at 1.92–2.26 Å
Nb: neighbours 6 O at 1.81–2.31 Å
Si: neighbours 4 O at 1.56–1.69 Å
S: neighbours 4 O at 1.44–1.50 Å
O: neighbours 0 to 1 Si at 1.56–1.69 Å, 0 to 1 Hf at 1.92–2.26 Å, 0 to 2 Na at 2.29–3.05 Å, 0 to 1 Nb at 1.81–2.31 Å, 0 to 1 S at 1.44–1.50 Å
Volume 1010.3 Å³ per formula unit, formation energy -4329 kcal/mol